## Relaxed crystal structures (computed, ±0.05 eV per atom)

### Sc2TcRu
Space group Fm-3m (No. 225), 16 atoms in the conventional cell
Cell: a = 6.425 Å
Sc ×8 at 0.7500 0.7500 0.7500; neighbours 4 Ru at 2.78 Å, 4 Tc at 2.78 Å, 6 Sc at 3.21 Å
Tc ×4 at 0.0000 0.5000 0.5000; neighbours 8 Sc at 2.78 Å, 6 Ru at 3.21 Å
Ru ×4 at 0.0000 0.5000 0.0000; neighbours 8 Sc at 2.78 Å, 6 Tc at 3.21 Å
Volume 66.3 Å³ per formula unit, formation energy -0.91 eV per formula unit
Same arrangement of atoms: LiPd2Sn, Ho2OsCd, TiMn2Re, CrNi2Al

### Sc6RuTe2
Space group P-62m (No. 189), 9 atoms in the conventional cell
Cell: a = 7.700 Å, c = 3.804 Å
Sc ×3 at 0.2402 0.0000 0.5000; neighbours 2 Ru at 2.65 Å, 2 Te at 2.99 Å, 10 Sc at 3.20–3.80 Å
Sc ×3 at 0.6112 0.0000 0.0000; neighbours 1 Ru at 2.99 Å, 4 Te at 3.05 Å, 12 Sc at 3.23–4.13 Å
Te ×2 at 0.3333 0.6667 0.5000; neighbours 9 Sc at 2.99–3.05 Å
Ru ×1 at 0.0000 0.0000 0.0000; neighbours 9 Sc at 2.65–2.99 Å
Volume 195.3 Å³ per formula unit, formation energy -6.93 eV per formula unit
Same arrangement of atoms: Er6FeBi2, Ti6BGe2, Ho6FeBi2, Tm6CoBi2

### ScTiRu2
Space group Fm-3m (No. 225), 16 atoms in the conventional cell
Cell: a = 6.237 Å
Sc ×4 at 0.5000 0.0000 0.5000; neighbours 8 Ru at 2.70 Å, 6 Ti at 3.12 Å
Ti ×4 at 0.0000 0.0000 0.5000; neighbours 8 Ru at 2.70 Å, 6 Sc at 3.12 Å
Ru ×8 at 0.7500 0.2500 0.2500; neighbours 4 Ti at 2.70 Å, 4 Sc at 2.70 Å, 6 Ru at 3.12 Å
Volume 60.7 Å³ per formula unit, formation energy -2.55 eV per formula unit
Same arrangement of atoms: LiZrPt2, LiAu2Zn, Tc2FeSi, WMn2Ga

### YScRu2
Space group P4/mmm (No. 123), 4 atoms in the conventional cell
Cell: a = 4.641 Å, c = 3.288 Å
Y ×1 at 0.5000 0.5000 0.5000; neighbours 8 Ru at 2.84 Å, 4 Sc at 3.28 Å, 6 Y at 3.29–4.64 Å
Sc ×1 at 0.0000 0.0000 0.5000; neighbours 8 Ru at 2.84 Å, 4 Y at 3.28 Å, 2 Sc at 3.29 Å
Ru ×2 at 0.5000 0.0000 0.0000; neighbours 4 Y at 2.84 Å, 4 Sc at 2.84 Å, 6 Ru at 3.28 Å
Volume 70.8 Å³ per formula unit, formation energy -1.39 eV per formula unit
Same arrangement of atoms: HfTiFe2, HfTiCo2

### Sc2RuZn
Space group Fm-3m (No. 225), 16 atoms in the conventional cell
Cell: a = 6.505 Å
Sc ×8 at 0.7500 0.7500 0.2500; neighbours 4 Zn at 2.82 Å, 4 Ru at 2.82 Å, 6 Sc at 3.25 Å
Zn ×4 at 0.0000 0.0000 0.0000; neighbours 8 Sc at 2.82 Å, 6 Ru at 3.25 Å
Ru ×4 at 0.5000 0.5000 0.5000; neighbours 8 Sc at 2.82 Å, 6 Zn at 3.25 Å
Volume 68.8 Å³ per formula unit, formation energy -1.85 eV per formula unit
Same arrangement of atoms: Mg2IrAg, TiVRe2, Rh2CuSn, NbNi2Al

### ScZrRu2
Space group Fm-3m (No. 225), 16 atoms in the conventional cell
Cell: a = 6.422 Å
Zr ×4 at 0.0000 0.0000 0.0000; neighbours 8 Ru at 2.78 Å, 6 Sc at 3.21 Å
Sc ×4 at 0.5000 0.0000 0.0000; neighbours 8 Ru at 2.78 Å, 6 Zr at 3.21 Å
Ru ×8 at 0.2500 0.7500 0.7500; neighbours 4 Sc at 2.78 Å, 4 Zr at 2.78 Å, 6 Ru at 3.21 Å
Volume 66.2 Å³ per formula unit, formation energy -2.66 eV per formula unit
Same arrangement of atoms: YAu2Al, NbTc2Ga, Hf2FeOs, LiErTl2

### RuTeSe
Space group R3m (No. 160), 9 atoms in the conventional cell
Cell: a = 3.528 Å, c = 17.994 Å
Te ×3 at 0.6667 0.3333 0.2848; neighbours 3 Ru at 2.67 Å
Ru ×3 at 0.3333 0.6667 0.1888; neighbours 3 Se at 2.48 Å, 3 Te at 2.67 Å
Se ×3 at 0.6667 0.3333 0.1103; neighbours 3 Ru at 2.48 Å
Volume 64.7 Å³ per formula unit, formation energy -0.27 eV per formula unit

### RuTeSe
Space group P2_13 (No. 198), 12 atoms in the conventional cell
Cell: a = 6.148 Å
Te ×4 at 0.8756 0.1244 0.6244; neighbours 3 Ru at 2.59 Å, 1 Se at 2.62 Å
Ru ×4 at 0.5071 0.4929 0.9929; neighbours 3 Se at 2.52 Å, 3 Te at 2.59 Å
Se ×4 at 0.1216 0.8784 0.3784; neighbours 3 Ru at 2.52 Å, 1 Te at 2.62 Å
Volume 58.1 Å³ per formula unit, formation energy -1.46 eV per formula unit
Same arrangement of atoms: PdAsSe, RhAsSe, IrPS, NiAsSe


## Relaxed crystal structures (±5 kJ/mol per atom)

### RuSi
Space group Pm-3m (No. 221), 2 atoms in the conventional cell
Cell: a = 2.910 Å
Si ×1 at 0.5000 0.5000 0.5000; neighbours 8 Ru at 2.52 Å
Ru ×1 at 0.0000 0.0000 0.0000; neighbours 8 Si at 2.52 Å, 6 Ru at 2.91 Å
Volume 24.6 Å³ per formula unit, formation energy -117 kJ/mol

### Ru2Si3
Space group Pbcn (No. 60), 40 atoms in the conventional cell
Cell: a = 11.034 Å, b = 8.925 Å, c = 5.521 Å
Si ×8 at 0.8689 0.1059 0.1043; neighbours 5 Ru at 2.31–3.08 Å
Si ×8 at 0.6792 0.0639 0.4130; neighbours 5 Ru at 2.35–2.72 Å, 1 Si at 2.63 Å
Si ×8 at 0.9264 0.7079 0.0544; neighbours 5 Ru at 2.36–2.60 Å, 1 Si at 2.63 Å
Ru ×4 at 0.0000 0.9249 0.2500; neighbours 6 Si at 2.31–2.45 Å, 4 Ru at 2.98–3.07 Å
Ru ×4 at 0.0000 0.4588 0.2500; neighbours 8 Si at 2.37–2.72 Å, 4 Ru at 2.86–3.01 Å
Ru ×8 at 0.7541 0.3124 0.2636; neighbours 8 Si at 2.35–3.08 Å, 4 Ru at 2.98–3.01 Å
Volume 68.0 Å³ per formula unit, formation energy -288 kJ/mol

### RuSi
Space group P2_13 (No. 198), 8 atoms in the conventional cell
Cell: a = 4.694 Å
Si ×4 at 0.1622 0.3378 0.6622; neighbours 7 Ru at 2.37–2.69 Å
Ru ×4 at 0.8707 0.6293 0.3707; neighbours 7 Si at 2.37–2.69 Å, 6 Ru at 2.87 Å
Volume 25.9 Å³ per formula unit, formation energy -120 kJ/mol

### Ru4Si3
Space group Pnma (No. 62), 28 atoms in the conventional cell
Cell: a = 5.177 Å, b = 4.004 Å, c = 17.060 Å
Si ×4 at 0.9958 0.7500 0.6034; neighbours 8 Ru at 2.39–2.60 Å
Si ×4 at 0.8464 0.7500 0.0339; neighbours 8 Ru at 2.44–2.69 Å
Si ×4 at 0.6230 0.7500 0.3111; neighbours 10 Ru at 2.44–2.91 Å
Ru ×4 at 0.6570 0.7500 0.7643; neighbours 5 Si at 2.41–2.79 Å, 8 Ru at 2.63–2.85 Å
Ru ×4 at 0.9930 0.7500 0.8934; neighbours 7 Si at 2.50–2.60 Å, 7 Ru at 2.81–2.91 Å
Ru ×4 at 0.8267 0.7500 0.4699; neighbours 8 Si at 2.44–2.91 Å, 6 Ru at 2.87–2.91 Å
Ru ×4 at 0.6579 0.7500 0.1647; neighbours 6 Si at 2.39–2.80 Å, 7 Ru at 2.80–2.87 Å
Volume 88.4 Å³ per formula unit, formation energy -339 kJ/mol

### Ru2Si3
Space group P2_1/c (No. 14), 40 atoms in the conventional cell
Cell: a = 5.340 Å, b = 13.918 Å, c = 7.600 Å, β = 93.34 °
Si ×4 at 0.5191 0.3625 0.2573; neighbours 4 Ru at 2.35–2.50 Å, 2 Si at 2.43–2.66 Å
Si ×4 at 0.0676 0.1303 0.2573; neighbours 4 Ru at 2.41–2.54 Å, 1 Si at 2.43 Å
Si ×4 at 0.0125 0.3621 0.1562; neighbours 3 Ru at 2.31–2.49 Å, 1 Si at 2.39 Å
Si ×4 at 0.5664 0.3720 0.8814; neighbours 4 Ru at 2.34–2.68 Å, 1 Si at 2.37 Å
Si ×4 at 0.3872 0.7322 0.4420; neighbours 2 Ru at 2.33–2.55 Å, 3 Si at 2.37–2.66 Å
Si ×4 at 0.1092 0.2351 0.9600; neighbours 2 Ru at 2.34–2.55 Å, 2 Si at 2.39–2.43 Å
Ru ×4 at 0.7114 0.4926 0.1202; neighbours 5 Si at 2.35–2.56 Å, 6 Ru at 2.81–2.90 Å
Ru ×4 at 0.7721 0.5003 0.7543; neighbours 4 Si at 2.31–2.46 Å, 7 Ru at 2.72–2.87 Å
Ru ×4 at 0.3800 0.0908 0.0533; neighbours 5 Si at 2.33–2.68 Å, 7 Ru at 2.74–2.97 Å
Ru ×4 at 0.1259 0.5928 0.5479; neighbours 5 Si at 2.34–2.55 Å, 7 Ru at 2.72–2.98 Å
Volume 70.5 Å³ per formula unit, formation energy -42 kJ/mol

### Ru5Si3
Space group Pbam (No. 55), 16 atoms in the conventional cell
Cell: a = 5.225 Å, b = 9.767 Å, c = 4.014 Å
Si ×2 at 0.0000 0.5000 0.5000; neighbours 10 Ru at 2.37–3.21 Å
Si ×4 at 0.3700 0.3630 0.0000; neighbours 10 Ru at 2.44–2.84 Å
Ru ×2 at 0.0000 0.0000 0.5000; neighbours 6 Si at 2.51–2.61 Å, 8 Ru at 2.79–2.87 Å
Ru ×4 at 0.1574 0.2729 0.5000; neighbours 6 Si at 2.37–3.21 Å, 8 Ru at 2.65–2.86 Å
Ru ×4 at 0.3342 0.1092 0.0000; neighbours 6 Si at 2.43–2.81 Å, 7 Ru at 2.73–2.87 Å
Volume 102.4 Å³ per formula unit, formation energy -316 kJ/mol